Relaxed crystal structure (computed, machine-learned potential, ±0.03 eV per atom)

LiPrS2
Space group I4_1/amd (No. 141), 16 atoms in the conventional cell, origin choice 2
Cell: a = 5.592 Å, c = 11.308 Å
Li ×4 at 0.0000 0.7500 0.6250; neighbours 6 S at 2.80–2.84 Å
Pr ×4 at 0.0000 0.2500 0.8750; neighbours 6 S at 2.80–2.81 Å
S ×8 at 0.5000 0.2500 0.3763; neighbours 3 Pr at 2.80–2.81 Å, 3 Li at 2.80–2.84 Å
Volume 88.4 Å³ per formula unit, formation energy −8.17 eV per formula unit